## Ga3Te3L, L = Cl, Br and I, space group Pnma (No. 62) (computed, ±0.03 eV/atom)

compound	a (Å)	b (Å)	c (Å)	volume per formula unit (Å³)	L–Ga distance (Å)	formation energy (eV/atom)
Ga3Te3Cl	10.706	4.065	18.565	202.0	2.19	-0.639
Ga3Te3Br	10.856	4.063	18.823	207.6	2.34	-0.568
Ga3Te3I	11.117	4.076	19.380	219.5	2.54	-0.490

* * *

## GaX, X = N, P, As and Sb, space group P6_3mc (No. 186) (±0.05 eV/atom)

| compound | a (Å) | c (Å) | volume per formula unit (Å³) | X–Ga distance (Å) | energy of formation (eV/atom) |
| --- | --- | --- | --- | --- | --- |
| GaN | 3.181 | 5.175 | 22.7 | 1.94 | -0.683 |
| GaP | 3.840 | 6.331 | 40.4 | 2.36 | -0.510 |
| GaAs | 3.981 | 6.567 | 45.1 | 2.44 | -0.451 |
| GaSb | 4.297 | 7.086 | 56.7 | 2.64 | -0.208 |

* * *

## GaT, T = S, Se and Te, space group P6_3/mmc (No. 194)

{"compound": "GaS", "a (Å)": "3.581", "c (Å)": "15.455", "T–Ga distance (Å)": "2.33"}
{"compound": "GaSe", "a (Å)": "3.748", "c (Å)": "15.979", "T–Ga distance (Å)": "2.45"}
{"compound": "GaTe", "a (Å)": "4.056", "c (Å)": "16.750", "T–Ga distance (Å)": "2.66"}

* * *

## Z12Co6Pb, Z = La, Pr, Nd, Sm and Gd, space group Im-3 (No. 204) (±5 kJ/mol per atom)

La12Co6Pb: a 10.209 Å; Z–Co distance 2.81 Å; formation energy -260 kJ/mol. Pr12Co6Pb: a 9.924 Å; Z–Co distance 2.72 Å; formation energy -357 kJ/mol. Nd12Co6Pb: a 9.869 Å; Z–Co distance 2.70 Å; formation energy -368 kJ/mol. Sm12Co6Pb: a 9.766 Å; Z–Co distance 2.69 Å; formation energy -393 kJ/mol. Gd12Co6Pb: a 9.740 Å; Z–Co distance 2.69 Å; formation energy -408 kJ/mol.